# Crystal structures (computed, ±0.03 eV per atom)

K2CoCPO7
Space group P2_1/m (No. 11), 24 atoms in the conventional cell
Cell: a = 5.414 Å, b = 6.717 Å, c = 9.548 Å, β = 91.29 °
K ×4 at 0.7539 0.0279 0.7660; neighbours 7 O at 2.51–3.13 Å
Co ×2 at 0.2905 0.7500 0.6312; neighbours 6 O at 1.90–2.11 Å
P ×2 at 0.2263 0.2500 0.5643; neighbours 4 O at 1.53–1.55 Å
C ×2 at 0.2356 0.7500 0.8878; neighbours 3 O at 1.23–1.31 Å
O ×2 at 0.8088 0.2500 0.9860; neighbours 1 C at 1.23 Å, 2 K at 2.59 Å
O ×2 at 0.4525 0.7500 0.8343; neighbours 1 C at 1.29 Å, 1 Co at 2.11 Å, 2 K at 2.57 Å
O ×2 at 0.0612 0.7500 0.7898; neighbours 1 C at 1.31 Å, 1 Co at 1.98 Å, 2 K at 2.51 Å
O ×4 at 0.2869 0.4372 0.6493; neighbours 1 P at 1.53 Å, 1 Co at 2.11 Å, 2 K at 2.75–3.13 Å
O ×2 at 0.6226 0.7500 0.5720; neighbours 1 P at 1.55 Å, 1 Co at 1.90 Å, 2 K at 2.71 Å
O ×2 at 0.9475 0.2500 0.5230; neighbours 1 P at 1.55 Å, 1 Co at 1.93 Å, 2 K at 2.97 Å
Volume 173.6 Å³ per formula unit, formation energy -23.72 eV per formula unit

---

MgNiVS4
Space group Imma (No. 74), 28 atoms in the conventional cell
Cell: a = 6.911 Å, b = 7.030 Å, c = 10.445 Å
Mg ×4 at 0.5000 0.7500 0.3808; neighbours 4 S at 2.40 Å
V ×4 at 0.2500 0.2500 0.2500; neighbours 6 S at 2.39–2.43 Å
Ni ×4 at 0.5000 0.5000 0.0000; neighbours 6 S at 2.33–2.47 Å
S ×8 at 0.5000 0.0150 0.2364; neighbours 2 V at 2.39 Å, 1 Mg at 2.40 Å, 1 Ni at 2.47 Å
S ×8 at 0.7802 0.2500 0.4821; neighbours 2 Ni at 2.33 Å, 1 Mg at 2.41 Å, 1 V at 2.43 Å
Volume 126.9 Å³ per formula unit, formation energy -6.43 eV per formula unit

---

Na2In6Ta2Si3S9O48
Space group P1 (No. 1), 210 atoms in the conventional cell
Cell: a = 8.630 Å, b = 14.856 Å, c = 22.848 Å, α = 90.16 °, β = 90.15 °, γ = 90.06 °
Na: neighbours 6 to 7 O at 2.24–3.01 Å
Ta: neighbours 6 O at 1.80–2.16 Å
In: neighbours 6 O at 1.95–2.38 Å
Si: neighbours 4 O at 1.57–1.71 Å
S: neighbours 4 O at 1.44–1.53 Å
O: neighbours 0 to 1 S at 1.44–1.53 Å, 0 to 1 In at 1.95–2.38 Å, 0 to 1 Ta at 1.80–2.16 Å, 0 to 1 Si at 1.57–1.71 Å, 0 to 1 Na at 2.24–3.01 Å
Volume 976.4 Å³ per formula unit, formation energy -140.76 eV per formula unit